## Polymorphs of Zn2AsO5 (computed, from a machine-learned potential, ±1.2 kcal/mol)

1) Pnnm, 105.3 Å³ per formula unit, relative energy 0.0 kcal/mol
   Zn: 5 O at 2.00–2.05 Å
   Zn: 6 O at 2.07–2.15 Å
   As: 4 O at 1.68 Å
   O: 1 As at 1.68 Å, 2 Zn at 2.04 Å
   O: 1 As at 1.69 Å, 2 Zn at 2.08 Å
   O: 1 As at 1.69 Å, 2 Zn at 2.00–2.15 Å
   O: 3 Zn at 2.00–2.07 Å
2) P-1, 102.9 Å³ per formula unit, relative energy 5.9 kcal/mol
   Zn: 5 O at 1.95–2.24 Å
   Zn: 5 O at 1.95–2.19 Å
   As: 4 O at 1.66–1.70 Å
   O: 1 As at 1.66 Å, 1 Zn at 1.95 Å
   O: 1 As at 1.68 Å, 2 Zn at 2.00–2.05 Å
   O: 1 As at 1.69 Å, 2 Zn at 1.99–2.12 Å
   O: 1 As at 1.70 Å, 2 Zn at 1.95–2.19 Å
   O: 3 Zn at 2.01–2.24 Å